## Crystal structure (computed, machine-learned potential, ±3 kJ/mol per atom)

### Na9Mg2Nb4Si6P3O36
Space group P1 (No. 1), 360 atoms in the conventional cell
Cell: a = 8.900 Å, b = 21.929 Å, c = 23.456 Å, α = 89.98 °, β = 79.16 °, γ = 89.87 °
Na: neighbours 5 to 8 O at 2.21–3.05 Å
Mg: neighbours 6 O at 1.89–2.41 Å
Nb: neighbours 6 O at 1.83–2.14 Å
Si: neighbours 4 O at 1.55–1.70 Å
P: neighbours 4 O at 1.48–1.59 Å
O: neighbours 0 to 1 P at 1.48–1.59 Å, 0 to 1 Mg at 1.89–2.41 Å, 0 to 3 Na at 2.21–3.05 Å, 0 to 1 Si at 1.55–1.70 Å, 0 to 1 Nb at 1.83–2.14 Å
Volume 749.4 Å³ per formula unit, formation energy -16221 kJ/mol

---

## Crystal structures (±0.03 eV/atom)

### Na3ScNbSi2PO12
Space group Cc (No. 9), 80 atoms in the conventional cell
Cell: a = 15.390 Å, b = 8.964 Å, c = 8.986 Å, β = 125.43 °
Na ×4 at 0.7423 0.7511 0.4961; neighbours 6 O at 2.42–2.58 Å
Na ×4 at 0.3229 0.9151 0.3900; neighbours 8 O at 2.36–2.85 Å
Na ×4 at 0.1768 0.4454 0.1090; neighbours 8 O at 2.40–3.03 Å
Sc ×4 at 0.6036 0.7513 0.6456; neighbours 6 O at 1.93–2.16 Å
Nb ×4 at 0.3950 0.2571 0.3498; neighbours 6 O at 1.92–2.14 Å
Si ×4 at 0.4998 0.0456 0.7416; neighbours 4 O at 1.59–1.69 Å
Si ×4 at 0.8524 0.0961 0.4646; neighbours 4 O at 1.57–1.68 Å
P ×4 at 0.1523 0.1027 0.0408; neighbours 4 O at 1.50–1.58 Å
O ×4 at 0.6717 0.6384 0.8991; neighbours 1 P at 1.50 Å, 1 Sc at 2.13 Å, 1 Na at 2.42 Å
O ×4 at 0.5793 0.9506 0.7201; neighbours 1 Si at 1.59 Å, 1 Sc at 2.02 Å, 2 Na at 2.42–2.90 Å
O ×4 at 0.4639 0.6662 0.5376; neighbours 1 Si at 1.57 Å, 1 Sc at 1.93 Å, 1 Na at 2.85 Å
O ×4 at 0.3350 0.3691 0.1288; neighbours 1 Si at 1.68 Å, 1 Nb at 1.92 Å, 1 Na at 2.43 Å
O ×4 at 0.4255 0.0763 0.2675; neighbours 1 Si at 1.69 Å, 1 Nb at 1.95 Å, 2 Na at 2.79 Å
O ×4 at 0.5402 0.3331 0.4780; neighbours 1 P at 1.58 Å, 1 Nb at 1.95 Å, 1 Na at 3.03 Å
O ×4 at 0.7625 0.8284 0.7731; neighbours 1 Si at 1.60 Å, 1 Sc at 2.13 Å, 3 Na at 2.37–2.42 Å
O ×4 at 0.5706 0.8488 0.4134; neighbours 1 Si at 1.59 Å, 1 Sc at 2.04 Å, 2 Na at 2.42–2.46 Å
O ×4 at 0.1637 0.0619 0.5822; neighbours 1 P at 1.51 Å, 1 Sc at 2.16 Å, 2 Na at 2.42–2.45 Å
O ×4 at 0.2330 0.1881 0.2209; neighbours 1 P at 1.55 Å, 1 Nb at 2.14 Å, 3 Na at 2.46–2.79 Å
O ×4 at 0.4121 0.1349 0.5522; neighbours 1 Si at 1.64 Å, 1 Nb at 2.01 Å, 2 Na at 2.36–2.58 Å
O ×4 at 0.8475 0.9142 0.4398; neighbours 1 Si at 1.64 Å, 1 Nb at 1.96 Å, 2 Na at 2.44–2.60 Å
Volume 252.5 Å³ per formula unit, formation energy -2.918 eV/atom

### Na3Sc2Nb2SiP5O24
Space group P1 (No. 1), 111 atoms in the conventional cell
Cell: a = 8.750 Å, b = 8.774 Å, c = 22.023 Å, α = 90.13 °, β = 90.25 °, γ = 119.90 °
Na: neighbours 6 to 8 O at 2.28–2.96 Å
Sc: neighbours 6 O at 1.94–2.14 Å
Nb: neighbours 6 O at 1.85–2.09 Å
Si: neighbours 4 O at 1.56–1.69 Å
P: neighbours 4 O at 1.48–1.60 Å
O: neighbours 0 to 1 P at 1.48–1.60 Å, 0 to 1 Nb at 1.85–2.09 Å, 0 to 2 Na at 2.28–2.96 Å, 0 to 1 Si at 1.56–1.69 Å, 0 to 1 Sc at 1.94–2.14 Å
Volume 488.6 Å³ per formula unit, formation energy -2.878 eV/atom

### Na3ScNb3Si3P3O24
Space group P1 (No. 1), 111 atoms in the conventional cell
Cell: a = 8.771 Å, b = 8.797 Å, c = 22.061 Å, α = 89.69 °, β = 89.74 °, γ = 60.14 °
Na: neighbours 6 to 8 O at 2.28–2.94 Å
Sc: neighbours 6 O at 1.95–2.17 Å
Nb: neighbours 6 O at 1.87–2.14 Å
Si: neighbours 4 O at 1.55–1.68 Å
P: neighbours 4 O at 1.49–1.57 Å
O: neighbours 0 to 1 P at 1.49–1.57 Å, 0 to 1 Sc at 1.95–2.17 Å, 0 to 3 Na at 2.28–2.94 Å, 0 to 1 Si at 1.55–1.68 Å, 0 to 1 Nb at 1.87–2.14 Å
Volume 492.1 Å³ per formula unit, formation energy -2.877 eV/atom

### NaNb2Si2PO12
Space group Cc (No. 9), 72 atoms in the conventional cell
Cell: a = 15.163 Å, b = 8.745 Å, c = 8.963 Å, β = 124.74 °
Na ×4 at 0.7519 0.7452 0.5002; neighbours 6 O at 2.42–2.50 Å
Nb ×4 at 0.8907 0.7515 0.9287; neighbours 6 O at 1.89–2.03 Å
Nb ×4 at 0.6061 0.7568 0.0719; neighbours 6 O at 1.88–2.08 Å
Si ×4 at 0.8555 0.8940 0.2492; neighbours 4 O at 1.61 Å
Si ×4 at 0.4987 0.9604 0.2498; neighbours 4 O at 1.60–1.63 Å
P ×4 at 0.6430 0.3941 0.2507; neighbours 4 O at 1.52–1.54 Å
O ×4 at 0.3531 0.3560 0.0698; neighbours 1 Si at 1.62 Å, 1 Nb at 1.89 Å
O ×4 at 0.4332 0.0711 0.0748; neighbours 1 Si at 1.61 Å, 1 Nb at 1.91 Å
O ×4 at 0.5399 0.3327 0.0798; neighbours 1 P at 1.53 Å, 1 Nb at 1.99 Å
O ×4 at 0.1476 0.1441 0.9205; neighbours 1 P at 1.52 Å, 1 Nb at 2.04 Å
O ×4 at 0.0711 0.4333 0.9297; neighbours 1 Si at 1.63 Å, 1 Nb at 1.88 Å
O ×4 at 0.9672 0.1702 0.9249; neighbours 1 Si at 1.62 Å, 1 Nb at 1.89 Å
O ×4 at 0.7367 0.6808 0.7570; neighbours 1 P at 1.54 Å, 1 Nb at 2.03 Å, 1 Na at 2.50 Å
O ×4 at 0.9163 0.6438 0.7625; neighbours 1 Si at 1.60 Å, 1 Nb at 1.98 Å, 1 Na at 2.42 Å
O ×4 at 0.8480 0.9233 0.7610; neighbours 1 Si at 1.61 Å, 1 Nb at 1.96 Å, 1 Na at 2.48 Å
O ×4 at 0.7583 0.8096 0.2405; neighbours 1 Si at 1.61 Å, 1 Nb at 1.96 Å, 1 Na at 2.45 Å
O ×4 at 0.5819 0.8528 0.2390; neighbours 1 Si at 1.62 Å, 1 Nb at 1.93 Å, 1 Na at 2.48 Å
O ×4 at 0.6509 0.5667 0.2401; neighbours 1 P at 1.52 Å, 1 Nb at 2.08 Å, 1 Na at 2.48 Å
Volume 244.2 Å³ per formula unit, formation energy -2.861 eV/atom

### NaSnNbSiP2O12
Space group Cc (No. 9), 216 atoms in the conventional cell
Cell: a = 15.048 Å, b = 8.686 Å, c = 22.142 Å, β = 90.03 °
Na ×4 at 0.0045 0.9972 0.4976; neighbours 6 O at 2.36–2.56 Å
Na ×4 at 0.1674 0.4964 0.8312; neighbours 6 O at 2.34–2.54 Å
Na ×4 at 0.3329 0.0041 0.1644; neighbours 6 O at 2.34–2.52 Å
Nb ×4 at 0.4998 0.4983 0.6431; neighbours 6 O at 1.89–2.02 Å
Nb ×4 at 0.1669 0.5038 0.9765; neighbours 6 O at 1.88–2.00 Å
Nb ×4 at 0.3310 0.9928 0.3096; neighbours 6 O at 1.85–2.06 Å
Si ×4 at 0.3536 0.6410 0.2513; neighbours 4 O at 1.58–1.65 Å
Si ×4 at 0.1687 0.2065 0.5846; neighbours 4 O at 1.58–1.65 Å
Si ×4 at 0.1861 0.1453 0.9177; neighbours 4 O at 1.58–1.66 Å
Sn ×4 at 0.4991 0.4992 0.3551; neighbours 6 O at 1.93–2.06 Å
Sn ×4 at 0.1673 0.4970 0.6885; neighbours 6 O at 1.93–2.05 Å
Sn ×4 at 0.3316 0.9997 0.0219; neighbours 6 O at 1.94–2.05 Å
P ×4 at 0.4986 0.2102 0.2496; neighbours 4 O at 1.51–1.55 Å
P ×4 at 0.1437 0.1473 0.2497; neighbours 4 O at 1.51–1.54 Å
P ×4 at 0.0225 0.6418 0.5829; neighbours 4 O at 1.51–1.54 Å
P ×4 at 0.3114 0.6440 0.5836; neighbours 4 O at 1.51–1.54 Å
P ×4 at 0.3349 0.7123 0.9175; neighbours 4 O at 1.51–1.55 Å
P ×4 at 0.4775 0.1445 0.9165; neighbours 4 O at 1.51–1.54 Å
O ×4 at 0.0125 0.8059 0.3058; neighbours 1 P at 1.51 Å, 1 Sn at 2.01 Å
O ×4 at 0.3988 0.5810 0.3113; neighbours 1 Si at 1.58 Å, 1 Sn at 1.93 Å
O ×4 at 0.0922 0.1111 0.3063; neighbours 1 P at 1.51 Å, 1 Sn at 2.02 Å
O ×4 at 0.4930 0.6862 0.6928; neighbours 1 P at 1.55 Å, 1 Nb at 1.97 Å
O ×4 at 0.0991 0.9196 0.6927; neighbours 1 P at 1.54 Å, 1 Nb at 1.98 Å
O ×4 at 0.4149 0.3984 0.6922; neighbours 1 Si at 1.64 Å, 1 Nb at 1.89 Å
O ×4 at 0.1764 0.3076 0.6436; neighbours 1 Si at 1.58 Å, 1 Sn at 1.93 Å
O ×4 at 0.0667 0.5845 0.6397; neighbours 1 P at 1.51 Å, 1 Sn at 2.01 Å
O ×4 at 0.2582 0.6176 0.6406; neighbours 1 P at 1.51 Å, 1 Sn at 2.02 Å
O ×4 at 0.1586 0.6813 0.0248; neighbours 1 Si at 1.65 Å, 1 Nb at 1.88 Å
O ×4 at 0.2634 0.4193 0.0275; neighbours 1 P at 1.54 Å, 1 Nb at 1.98 Å
O ×4 at 0.0782 0.3925 0.0260; neighbours 1 P at 1.54 Å, 1 Nb at 1.98 Å
O ×4 at 0.3459 0.8031 0.9753; neighbours 1 P at 1.51 Å, 1 Sn at 2.01 Å
O ×4 at 0.2314 0.0770 0.9762; neighbours 1 Si at 1.58 Å, 1 Sn at 1.94 Å
O ×4 at 0.4252 0.1074 0.9727; neighbours 1 P at 1.51 Å, 1 Sn at 2.01 Å
O ×4 at 0.3272 0.1845 0.3617; neighbours 1 P at 1.53 Å, 1 Nb at 2.03 Å
O ×4 at 0.4325 0.9198 0.3592; neighbours 1 P at 1.54 Å, 1 Nb at 1.98 Å
O ×4 at 0.2473 0.8964 0.3575; neighbours 1 Si at 1.66 Å, 1 Nb at 1.85 Å
O ×4 at 0.4138 0.3960 0.4144; neighbours 1 P at 1.52 Å, 1 Sn at 2.04 Å, 1 Na at 2.46 Å
O ×4 at 0.4898 0.6826 0.4139; neighbours 1 P at 1.51 Å, 1 Sn at 2.06 Å, 1 Na at 2.46 Å
O ×4 at 0.0890 0.9259 0.4125; neighbours 1 Si at 1.59 Å, 1 Sn at 1.96 Å, 1 Na at 2.36 Å
O ×4 at 0.0781 0.1024 0.5874; neighbours 1 Si at 1.64 Å, 1 Nb at 1.93 Å, 1 Na at 2.45 Å
O ×4 at 0.0132 0.8182 0.5863; neighbours 1 P at 1.54 Å, 1 Nb at 2.02 Å, 1 Na at 2.51 Å
O ×4 at 0.4017 0.5606 0.5866; neighbours 1 P at 1.54 Å, 1 Nb at 2.01 Å, 1 Na at 2.56 Å
O ×4 at 0.0755 0.4023 0.7460; neighbours 1 P at 1.52 Å, 1 Sn at 2.05 Å, 1 Na at 2.48 Å
O ×4 at 0.1523 0.6793 0.7457; neighbours 1 P at 1.51 Å, 1 Sn at 2.04 Å, 1 Na at 2.48 Å
O ×4 at 0.2561 0.4298 0.7486; neighbours 1 Si at 1.59 Å, 1 Sn at 1.97 Å, 1 Na at 2.34 Å
O ×4 at 0.2488 0.6152 0.9202; neighbours 1 P at 1.55 Å, 1 Nb at 2.00 Å, 1 Na at 2.54 Å
O ×4 at 0.1817 0.3323 0.9211; neighbours 1 Si at 1.63 Å, 1 Nb at 1.94 Å, 1 Na at 2.46 Å
O ×4 at 0.0697 0.5669 0.9197; neighbours 1 P at 1.54 Å, 1 Nb at 2.00 Å, 1 Na at 2.53 Å
O ×4 at 0.2545 0.9011 0.0824; neighbours 1 Si at 1.59 Å, 1 Sn at 1.97 Å, 1 Na at 2.34 Å
O ×4 at 0.3292 0.1847 0.0793; neighbours 1 P at 1.51 Å, 1 Sn at 2.05 Å, 1 Na at 2.45 Å
O ×4 at 0.4316 0.9325 0.0791; neighbours 1 P at 1.51 Å, 1 Sn at 2.05 Å, 1 Na at 2.48 Å
O ×4 at 0.4112 0.1201 0.2529; neighbours 1 P at 1.53 Å, 1 Nb at 2.06 Å, 1 Na at 2.50 Å
O ×4 at 0.3479 0.8308 0.2539; neighbours 1 Si at 1.65 Å, 1 Nb at 1.89 Å, 1 Na at 2.50 Å
O ×4 at 0.2369 0.0746 0.2532; neighbours 1 P at 1.54 Å, 1 Nb at 2.02 Å, 1 Na at 2.52 Å
Volume 241.2 Å³ per formula unit, formation energy -2.613 eV/atom

### Na5Sn2Nb2Si5PO24
Space group P1 (No. 1), 117 atoms in the conventional cell
Cell: a = 8.872 Å, b = 8.873 Å, c = 21.995 Å, α = 89.91 °, β = 89.84 °, γ = 60.03 °
Na: neighbours 6 to 8 O at 2.30–3.04 Å
Nb: neighbours 6 O at 1.86–2.09 Å
Si: neighbours 4 O at 1.58–1.66 Å
Sn: neighbours 6 O at 1.96–2.18 Å
P: neighbours 4 O at 1.51–1.55 Å
O: neighbours 0 to 1 Si at 1.58–1.66 Å, 0 to 1 Sn at 1.96–2.18 Å, 0 to 3 Na at 2.30–3.04 Å, 0 to 1 Nb at 1.86–2.09 Å, 0 to 1 P at 1.51–1.55 Å
Volume 500.0 Å³ per formula unit, formation energy -2.694 eV/atom

---

## Polymorphs of Na3MgNbSiP2O12 (±7 meV/atom)

a) Cc, 245.1 Å³ per formula unit, energy above the lowest 0 meV/atom; a = 15.373 Å, b = 8.850 Å, c = 21.622 Å, β = 90.4 °
   Na: 6 to 8 O at 2.25–2.99 Å
   Mg: 6 O at 1.94–2.23 Å
   Nb: 6 O at 1.85–2.12 Å
   Si: 4 O at 1.56–1.73 Å
   P: 4 O at 1.47–1.61 Å
   O: 0 to 1 Si at 1.56–1.73 Å, 0 to 1 Mg at 1.94–2.23 Å, 0 to 3 Na at 2.25–2.99 Å, 0 to 1 P at 1.47–1.61 Å, 0 to 1 Nb at 1.85–2.12 Å
b) Cc, 244.2 Å³ per formula unit, energy above the lowest 8 meV/atom; a = 15.321 Å, b = 8.850 Å, c = 8.765 Å, β = 124.7 °
   Na: 6 to 9 O at 2.23–2.99 Å
   Mg: 6 O at 1.89–2.21 Å
   Nb: 6 O at 1.91–2.10 Å
   Si: 4 O at 1.56–1.71 Å
   P: 4 O at 1.49–1.60 Å
   O: 0 to 1 Si at 1.56–1.71 Å, 0 to 1 Mg at 1.89–2.21 Å, 1 to 3 Na at 2.23–2.99 Å, 0 to 1 P at 1.49–1.60 Å, 0 to 1 Nb at 1.91–2.10 Å

---

## Polymorphs of Mg6NbSi (±5 kJ/mol)

1) Amm2, 158.0 Å³ per formula unit, energy above the lowest 0.0 kJ/mol; a = 4.837 Å, b = 6.147 Å, c = 10.627 Å
   Mg (0.000, 0.257, 0.085): 1 Si at 2.78 Å, 8 Mg at 2.97–3.16 Å, 2 Nb at 3.03 Å
   Mg (0.000, 0.500, 0.830): 10 Mg at 2.97–3.09 Å, 2 Si at 3.08 Å
   Mg (0.500, 0.249, 0.922): 8 Mg at 2.97–3.11 Å, 2 Nb at 2.97–3.16 Å, 2 Si at 3.12 Å
   Mg (0.500, 0.500, 0.668): 10 Mg at 2.97–3.11 Å, 2 Nb at 3.08 Å
   Nb (0.500, 0.500, 0.182): 2 Si at 2.75 Å, 10 Mg at 2.97–3.16 Å
   Si (0.000, 0.500, 0.306): 2 Nb at 2.75 Å, 8 Mg at 2.78–3.12 Å
2) Amm2, 156.0 Å³ per formula unit, energy above the lowest 10.8 kJ/mol; a = 5.001 Å, b = 5.741 Å, c = 10.865 Å
   Mg (0.500, 0.251, 0.424): 8 Mg at 2.86–3.10 Å, 2 Si at 3.03–3.11 Å, 2 Nb at 3.05–3.10 Å
   Mg (0.000, 0.744, 0.080): 8 Mg at 2.80–3.15 Å, 2 Nb at 3.05 Å, 2 Si at 3.06 Å
   Mg (0.000, 0.000, 0.320): 10 Mg at 2.87–3.15 Å, 2 Si at 2.98 Å
   Mg (0.000, 0.500, 0.326): 10 Mg at 2.87–3.13 Å, 2 Nb at 2.98 Å
   Nb (0.500, 0.500, 0.176): 2 Si at 2.87 Å, 10 Mg at 2.98–3.10 Å
   Si (0.500, 0.000, 0.170): 2 Nb at 2.87 Å, 10 Mg at 2.98–3.11 Å